Crystal structures (calculated, ±0.05 eV/atom)

### PbSnSe2
Space group R-3m (No. 166), 12 atoms in the conventional cell
Cell: a = 4.258 Å, c = 20.882 Å
Sn ×3 at 0.0000 0.0000 0.5000; neighbours 6 Se at 2.98 Å
Pb ×3 at 0.3333 0.6667 0.6667; neighbours 6 Se at 3.05 Å
Se ×6 at 0.6667 0.3333 0.5806; neighbours 3 Sn at 2.98 Å, 3 Pb at 3.05 Å
Volume 109.3 Å³ per formula unit, formation energy −0.480 eV/atom
Same arrangement of atoms: LiCrO2, CuCrS2, LiGaO2, LiInSe2

---

### Pb4SnSe5
Space group R-3m (No. 166), 30 atoms in the conventional cell
Cell: a = 4.287 Å, c = 52.564 Å
Sn ×3 at 0.6667 0.3333 0.3333; neighbours 6 Se at 2.98 Å
Pb ×6 at 0.0000 0.0000 0.6009; neighbours 6 Se at 3.04–3.06 Å
Pb ×6 at 0.6667 0.3333 0.5336; neighbours 6 Se at 3.04 Å
Se ×6 at 0.3333 0.6667 0.3650; neighbours 3 Sn at 2.98 Å, 3 Pb at 3.06 Å
Se ×3 at 0.0000 0.0000 0.5000; neighbours 6 Pb at 3.04 Å
Se ×6 at 0.6667 0.3333 0.4326; neighbours 6 Pb at 3.04 Å
Volume 278.9 Å³ per formula unit, formation energy −0.496 eV/atom
Same arrangement of atoms: Mn4FeS5, Sm4EuS5, K4NaCl5, InPb4Te5

---

### PbSnTeSe
Space group R3m (No. 160), 12 atoms in the conventional cell
Cell: a = 4.373 Å, c = 21.491 Å
Sn ×3 at 0.3333 0.6667 0.1746; neighbours 3 Se at 2.95 Å, 3 Te at 3.18 Å
Te ×3 at 0.6667 0.3333 0.0849; neighbours 3 Pb at 3.15 Å, 3 Sn at 3.18 Å
Pb ×3 at 0.6667 0.3333 0.3309; neighbours 3 Se at 3.13 Å, 3 Te at 3.15 Å
Se ×3 at 0.0000 0.0000 0.2452; neighbours 3 Sn at 2.95 Å, 3 Pb at 3.13 Å
Volume 118.6 Å³ per formula unit, formation energy −0.395 eV/atom
Same arrangement of atoms: SrEuSeS, TiVCN, NbVCN, ZrTaCN

---

### PbSnTeSe
Space group Pmm2 (No. 25), 4 atoms in the conventional cell
Cell: a = 4.335 Å, b = 6.208 Å, c = 4.544 Å
Sn ×1 at 0.0000 0.0000 0.4456; neighbours 4 Se at 2.84–3.47 Å, 2 Te at 3.12 Å
Te ×1 at 0.0000 0.5000 0.5138; neighbours 4 Pb at 3.10–3.19 Å, 2 Sn at 3.12 Å
Pb ×1 at 0.5000 0.5000 0.0002; neighbours 4 Te at 3.10–3.19 Å, 2 Se at 3.11 Å
Se ×1 at 0.5000 0.0000 0.0405; neighbours 4 Sn at 2.84–3.47 Å, 2 Pb at 3.11 Å
Volume 122.3 Å³ per formula unit, formation energy −0.366 eV/atom

---

### Tl4PbSe3
Space group P4/ncc (No. 130), 32 atoms in the conventional cell, origin choice 2
Cell: a = 8.408 Å, c = 12.598 Å
Tl ×16 at 0.5805 0.1268 0.4062; neighbours 5 Se at 2.98–3.71 Å
Pb ×4 at 0.2500 0.2500 0.2154; neighbours 6 Se at 2.82–3.48 Å
Se ×4 at 0.2500 0.2500 0.4916; neighbours 2 Pb at 2.82–3.48 Å, 8 Tl at 3.15–3.71 Å
Se ×8 at 0.5834 0.4166 0.2500; neighbours 6 Tl at 2.98–3.46 Å, 2 Pb at 3.16 Å
Volume 222.6 Å³ per formula unit, formation energy −0.367 eV/atom

---

### PbTm2Se4
Space group Pnma (No. 62), 28 atoms in the conventional cell
Cell: a = 12.357 Å, b = 4.068 Å, c = 14.805 Å
Tm ×4 at 0.5831 0.7500 0.9006; neighbours 6 Se at 2.76–2.83 Å
Tm ×4 at 0.5600 0.7500 0.3918; neighbours 6 Se at 2.78–2.88 Å
Pb ×4 at 0.7203 0.7500 0.1661; neighbours 8 Se at 3.01–3.71 Å
Se ×4 at 0.8712 0.7500 0.5275; neighbours 3 Tm at 2.83 Å, 2 Pb at 3.10 Å
Se ×4 at 0.7934 0.7500 0.8292; neighbours 3 Tm at 2.80–2.88 Å, 2 Pb at 3.16 Å
Se ×4 at 0.5910 0.7500 0.5778; neighbours 3 Tm at 2.78–2.80 Å, 2 Pb at 3.36 Å
Se ×4 at 0.4833 0.7500 0.2130; neighbours 3 Tm at 2.76–2.81 Å, 2 Pb at 3.01–3.71 Å
Volume 186.0 Å³ per formula unit, formation energy −1.672 eV/atom

---

### PbU2Se5
Space group P2_1/c (No. 14), 32 atoms in the conventional cell
Cell: a = 8.573 Å, b = 7.817 Å, c = 12.188 Å, β = 90.30 °
U ×4 at 0.0002 0.5220 0.3192; neighbours 8 Se at 2.88–3.11 Å
U ×4 at 0.7549 0.9192 0.5060; neighbours 8 Se at 2.79–3.77 Å
Pb ×4 at 0.5299 0.4931 0.3182; neighbours 8 Se at 2.86–3.75 Å
Se ×4 at 0.9511 0.1656 0.4015; neighbours 4 U at 2.83–2.99 Å
Se ×4 at 0.4608 0.8426 0.5891; neighbours 2 U at 2.79–2.87 Å, 2 Pb at 2.86–3.13 Å
Se ×4 at 0.7771 0.1645 0.6828; neighbours 3 U at 2.89–3.11 Å, 2 Pb at 2.96–3.75 Å
Se ×4 at 0.7796 0.9574 0.0003; neighbours 3 U at 2.92–2.95 Å, 2 Pb at 3.10–3.47 Å
Se ×4 at 0.7705 0.6968 0.7806; neighbours 4 U at 2.88–3.77 Å, 2 Pb at 3.20–3.22 Å
Volume 204.2 Å³ per formula unit, formation energy −1.296 eV/atom

---

### SiPb3
Space group I4/mmm (No. 139), 8 atoms in the conventional cell
Cell: a = 4.755 Å, c = 9.447 Å
Si ×2 at 0.0000 0.0000 0.0000
Pb ×4 at 0.0000 0.5000 0.2500; neighbours 8 Pb at 3.35 Å
Pb ×2 at 0.0000 0.0000 0.5000; neighbours 8 Pb at 3.35 Å
Volume 106.8 Å³ per formula unit, formation energy 0.370 eV/atom